# Relaxed crystal structures (calculated, from a machine-learned potential, ±1.5 kcal/mol per atom)

YMoO3
Space group R3 (No. 146), 15 atoms in the conventional cell
Cell: a = 5.314 Å, c = 7.892 Å
Y ×3 at 0.3333 0.6667 0.5785
Mo ×3 at 0.3333 0.6667 0.1786
O ×9 at 0.6085 0.5905 0.0254
Volume 64.3 Å³ per formula unit, formation energy -290 kcal/mol
Same arrangement of atoms: LuReO3, EuLuO3, LuRhO3, ErIrO3

---

PuFeAl
Space group Amm2 (No. 38), 24 atoms in the conventional cell
Cell: a = 8.533 Å, b = 5.348 Å, c = 9.157 Å
Pu ×4 at 0.1943 0.5000 0.1646
Pu ×4 at 0.3248 0.5000 0.8320
Al ×4 at 0.2582 0.5000 0.5034
Al ×4 at 0.0000 0.7462 0.9119
Fe ×2 at 0.0000 0.5000 0.6656
Fe ×4 at 0.5000 0.2562 0.0877
Fe ×2 at 0.5000 0.5000 0.3329
Volume 52.2 Å³ per formula unit, formation energy -19 kcal/mol